## Relaxed crystal structures (computed, ±0.05 eV per atom)

Y3Tm
Space group P6_3/mmc (No. 194), 8 atoms in the conventional cell
Cell: a = 7.235 Å, c = 5.657 Å
Y ×6 at 0.1675 0.3350 0.2500; neighbours 4 Tm at 3.51–3.62 Å, 8 Y at 3.52–3.64 Å
Tm ×2 at 0.3333 0.6667 0.7500; neighbours 12 Y at 3.51–3.62 Å
Volume 128.2 Å³ per formula unit, formation energy 0.06 eV per formula unit

---

Hf9Mo4Ni
Space group P6_3/mmc (No. 194), 28 atoms in the conventional cell
Cell: a = 8.675 Å, c = 8.369 Å
Hf ×12 at 0.2004 0.7996 0.9431; neighbours 1 Ni at 2.57 Å, 4 Mo at 2.90–3.07 Å, 9 Hf at 3.16–3.46 Å
Hf ×6 at 0.5421 0.4579 0.7500; neighbours 2 Mo at 2.90 Å, 1 Ni at 3.14 Å, 12 Hf at 3.19–4.37 Å
Ni ×2 at 0.3333 0.6667 0.7500; neighbours 9 Hf at 2.57–3.14 Å
Mo ×6 at 0.8887 0.1113 0.7500; neighbours 4 Mo at 2.68–2.90 Å, 8 Hf at 2.90–3.07 Å
Mo ×2 at 0.0000 0.0000 0.0000; neighbours 6 Mo at 2.68 Å, 6 Hf at 3.05 Å
Volume 272.7 Å³ per formula unit, formation energy -2.46 eV per formula unit

---

Au3Al
Space group P6_3/mmc (No. 194), 8 atoms in the conventional cell
Cell: a = 5.709 Å, c = 4.599 Å
Al ×2 at 0.6667 0.3333 0.2500; neighbours 12 Au at 2.81–2.85 Å
Au ×6 at 0.3394 0.1697 0.7500; neighbours 8 Au at 2.80–2.91 Å, 4 Al at 2.81–2.85 Å
Volume 64.9 Å³ per formula unit, formation energy -0.76 eV per formula unit

---

ZrSn
Space group P-6m2 (No. 187), 8 atoms in the conventional cell
Cell: a = 6.278 Å, c = 5.264 Å
Zr ×3 at 0.6657 0.8329 0.5000; neighbours 6 Zr at 3.13–3.20 Å, 6 Sn at 3.14–3.19 Å
Zr ×1 at 0.0000 0.0000 0.0000; neighbours 6 Sn at 3.14 Å, 6 Zr at 3.20 Å
Sn ×1 at 0.6667 0.3333 0.5000; neighbours 6 Zr at 3.14 Å, 6 Sn at 3.21 Å
Sn ×3 at 0.0054 0.5027 0.0000; neighbours 6 Sn at 3.09–3.21 Å, 6 Zr at 3.14–3.19 Å
Volume 44.9 Å³ per formula unit, formation energy -0.55 eV per formula unit

---

NaPrSe2O8
Space group P-1 (No. 2), 24 atoms in the conventional cell
Cell: a = 6.575 Å, b = 7.074 Å, c = 7.312 Å, α = 80.88 °, β = 82.79 °, γ = 89.43 °
Na ×2 at 0.9298 0.3104 0.2821; neighbours 7 O at 2.38–2.84 Å
Pr ×2 at 0.3555 0.1941 0.8025; neighbours 9 O at 2.37–2.77 Å
Se ×2 at 0.8658 0.1856 0.7843; neighbours 4 O at 1.63–1.65 Å
Se ×2 at 0.5715 0.7145 0.7110; neighbours 4 O at 1.62 Å
O ×2 at 0.5631 0.0920 0.3188; neighbours 1 Se at 1.62 Å, 1 Pr at 2.37 Å, 1 Na at 2.84 Å
O ×2 at 0.2563 0.7424 0.3938; neighbours 1 Se at 1.63 Å, 1 Na at 2.50 Å, 1 Pr at 2.77 Å
O ×2 at 0.0326 0.0151 0.7618; neighbours 1 Se at 1.64 Å, 1 Na at 2.38 Å, 1 Pr at 2.56 Å
O ×2 at 0.5919 0.4645 0.2409; neighbours 1 Se at 1.63 Å, 1 Pr at 2.41 Å, 1 Na at 2.50 Å
O ×2 at 0.3224 0.8874 0.0480; neighbours 1 Se at 1.65 Å, 2 Pr at 2.52–2.58 Å
O ×2 at 0.9950 0.6466 0.1593; neighbours 1 Se at 1.64 Å, 1 Na at 2.43 Å, 1 Pr at 2.56 Å
O ×2 at 0.7126 0.7123 0.8799; neighbours 1 Se at 1.63 Å, 1 Pr at 2.50 Å, 1 Na at 2.51 Å
O ×2 at 0.7259 0.7022 0.5199; neighbours 1 Se at 1.63 Å, 1 Pr at 2.48 Å, 1 Na at 2.83 Å
Volume 166.6 Å³ per formula unit, formation energy -21.37 eV per formula unit

---

ScOF
Space group P2_1/c (No. 14), 12 atoms in the conventional cell
Cell: a = 5.154 Å, b = 5.127 Å, c = 5.228 Å, β = 99.97 °
Sc ×4 at 0.1920 0.4725 0.7882; neighbours 4 O at 2.06–2.13 Å, 3 F at 2.13–2.26 Å
O ×4 at 0.0447 0.7463 0.5122; neighbours 4 Sc at 2.06–2.13 Å
F ×4 at 0.4432 0.3241 0.1559; neighbours 3 Sc at 2.13–2.26 Å
Volume 34.0 Å³ per formula unit, formation energy -12.44 eV per formula unit